## Relaxed crystal structure (calculated, ±0.05 eV per atom)

### NbVRe2
Space group Imm2 (No. 44), 8 atoms in the conventional cell
Cell: a = 3.107 Å, b = 4.386 Å, c = 8.816 Å
Nb ×2 at 0.5000 0.5000 0.3740; neighbours 8 Re at 2.69–3.09 Å, 4 V at 2.71–3.10 Å, 2 Nb at 3.11 Å
V ×2 at 0.0000 0.5000 0.1226; neighbours 8 Re at 2.67–3.13 Å, 4 Nb at 2.71–3.10 Å, 2 V at 3.11 Å
Re ×2 at 0.5000 0.0000 0.1268; neighbours 4 V at 2.69 Å, 6 Re at 2.69–3.11 Å, 4 Nb at 2.72–3.09 Å
Re ×2 at 0.0000 0.0000 0.3766; neighbours 4 V at 2.67–3.13 Å, 4 Nb at 2.69 Å, 6 Re at 2.69–3.11 Å
Volume 60.1 Å³ per formula unit, formation energy -0.94 eV per formula unit

## Crystal structures of Ba2NdReO6 (±7 meV/atom)

a) Fm-3m, 152.8 Å³ per formula unit, relative energy 4 meV/atom
   Ba: 12 O at 3.00 Å
   Nd: 6 O at 2.28 Å
   Re: 6 O at 1.96 Å
   O: 1 Re at 1.96 Å, 1 Nd at 2.28 Å, 4 Ba at 3.00 Å

b) C2/m, 152.0 Å³ per formula unit, relative energy 0 meV/atom
   Ba: 12 O at 2.76–3.28 Å
   Nd: 6 O at 2.29 Å
   Re: 6 O at 1.96 Å
   O: 1 Re at 1.96 Å, 1 Nd at 2.30 Å, 4 Ba at 2.76–3.28 Å
   O: 1 Re at 1.97 Å, 1 Nd at 2.29 Å, 4 Ba at 2.84–3.17 Å

## Relaxed crystal structures (±0.05 eV/atom)

### Ba2NiReO6
Space group Fm-3m (No. 225), 40 atoms in the conventional cell
Cell: a = 8.014 Å
Ba ×8 at 0.7500 0.2500 0.2500
Re ×4 at 0.0000 0.0000 0.0000
Ni ×4 at 0.5000 0.5000 0.5000
O ×24 at 0.0000 0.2398 0.0000
Volume 128.7 Å³ per formula unit, formation energy −2.319 eV/atom
Same arrangement of atoms: LiTl2ScCl6, Cs2NaAsBr6, Rb2LiSbF6, K2AgMoBr6

### CuTmW2O8
Space group P2/c (No. 13), 24 atoms in the conventional cell
Cell: a = 4.984 Å, b = 5.810 Å, c = 10.856 Å, β = 113.86 °
Tm ×2 at 0.5000 0.3065 0.2500
Cu ×2 at 0.0000 0.7251 0.2500
W ×4 at 0.7354 0.1800 0.9849
O ×4 at 0.7677 0.3754 0.8649
O ×4 at 0.3529 0.9176 0.3863
O ×4 at 0.2880 0.6300 0.8907
O ×4 at 0.8500 0.8885 0.9054
Volume 143.8 Å³ per formula unit, formation energy −2.433 eV/atom

### TbAsS
Space group P2_1/m (No. 11), 6 atoms in the conventional cell
Cell: a = 3.839 Å, b = 3.805 Å, c = 8.391 Å, β = 90.74 °
Tb ×2 at 0.2401 0.7500 0.7904
As ×2 at 0.2822 0.2500 0.4974
S ×2 at 0.2547 0.7500 0.1272
Volume 61.3 Å³ per formula unit, formation energy −1.814 eV/atom

### LaFe10Ga3C
Space group Fmm2 (No. 42), 120 atoms in the conventional cell
Cell: a = 11.784 Å, b = 11.880 Å, c = 11.539 Å
La ×8 at 0.7500 0.2500 0.7490
Ga ×8 at 0.0000 0.1806 0.6238
Ga ×8 at 0.3167 0.5000 0.8801
Ga ×8 at 0.0000 0.3179 0.8786
Fe ×16 at 0.8886 0.3236 0.5014
Fe ×16 at 0.8240 0.3887 0.0019
Fe ×4 at 0.0000 0.5000 0.5015
Fe ×4 at 0.0000 0.0000 0.4991
Fe ×8 at 0.1100 0.0000 0.3198
Fe ×8 at 0.0000 0.1098 0.8273
Fe ×8 at 0.8880 0.0000 0.6760
Fe ×8 at 0.0000 0.3895 0.6746
Fe ×8 at 0.6814 0.5000 0.1147
C ×8 at 0.7500 0.2500 0.9993
Volume 201.9 Å³ per formula unit, formation energy −0.148 eV/atom

## Crystal structures of ReO3 (±7 meV/atom)

a) Pm-3m, 52.3 Å³ per formula unit, energy above the lowest 0 meV/atom; a = 3.739 Å
   Re (0.000, 0.000, 0.000): 6 O at 1.87 Å
   O (0.000, 0.000, 0.500): 2 Re at 1.87 Å
b) P6_322, 44.5 Å³ per formula unit, energy above the lowest 63 meV/atom; a = 4.807 Å, c = 4.453 Å
   Re (0.333, 0.667, 0.250): 6 O at 1.89 Å
   O (0.000, 0.370, 0.000): 2 Re at 1.89 Å

## Mixtures of solids and their lowest-energy products at 0 K

2 Re2O7 + Ru ⟶ 4 ReO3 + RuO2   -1.75 ± 0.4 eV
6 TaI5 + 15 Hg ⟶ 7 Hg2I2 + HgI2 + 2 Ta3I7   -2.35 ± 0.8 eV
Al2Te3 + 2 Y ⟶ 2 Al + Y2Te3   -5.59 ± 0.3 eV
OsTe2 + PuTe2: no products of lower energy found
ThCl4 + ReCl4: no products of lower energy found
TlI + Co: no products of lower energy found
KBr + Pm: no products of lower energy found
3 XeF4 + 4 Cr ⟶ 3 Xe + 4 CrF3   -39.43 ± 0.4 eV
ScF3 + IrF3: no products of lower energy found
PF5 + YF3: no products of lower energy found

ReO2 + 4 Li -> Re + 2 Li2O
Formation energies (eV): ReO2 -4.63; Li 0.00; Re 0.00; Li2O -6.23.
ΔE = 1×(0.00) + 2×(-6.23) − 1×(-4.63) − 4×(0.00) = -7.83 ± 0.14 eV

CdS + Pb: no products of lower energy found

3 GeBr4 + 10 Rh -> 4 RhBr3 + 3 Rh2Ge
Formation energies (eV): GeBr4 -3.578; Rh 0.000; RhBr3 -2.082; Rh2Ge -1.518.
ΔE = 4×(-2.082) + 3×(-1.518) − 3×(-3.578) − 10×(0.000) ≈ -2.15 ± 0.5 eV

3 SbF3 + AuF3 -> Au + 3 SbF4
Formation energies (eV): SbF3 -9.673; AuF3 -3.837; Au 0.000; SbF4 -12.040.
ΔE = 1×(0.000) + 3×(-12.040) − 3×(-9.673) − 1×(-3.837) ≈ -3.26 ± 0.3 eV

2 WO2 + 2 EuO -> W + Eu2WO6
Formation energies (eV): WO2 -6.15; EuO -6.18; W 0.00; Eu2WO6 -27.50.
ΔE = 1×(0.00) + 1×(-27.50) − 2×(-6.15) − 2×(-6.18) = -2.84 ± 0.2 eV

3 PtSe2 + 4 Y -> 3 Pt + 2 Y2Se3
Formation energies (eV): PtSe2 -1.1766; Y 0.0000; Pt 0.0000; Y2Se3 -10.9827.
ΔE = 3×(0.0000) + 2×(-10.9827) − 3×(-1.1766) − 4×(0.0000) ≈ -18.44 ± 0.5 eV

VCl5 + HCl: no products of lower energy found

2 Bi2Te3 + 3 Ti -> 4 Bi + 3 TiTe2
Formation energies (eV): Bi2Te3 -0.861; Ti 0.000; Bi 0.000; TiTe2 -2.403.
ΔE = 4×(0.000) + 3×(-2.403) − 2×(-0.861) − 3×(0.000) ≈ -5.49 ± 0.5 eV

Re2O7 + BeO: no products of lower energy found
Cs2S + Ag: no products of lower energy found
3 MnBr2 + 2 Pr -> 3 Mn + 2 PrBr3   -546 ± 20 kJ/mol
Ca3N2 + ScN: no products of lower energy found
TbN + Li: no products of lower energy found
3 HgF2 + 2 Ga -> 3 Hg + 2 GaF3   -932 ± 20 kJ/mol

Re2O7 + Pd = PdO + 2 ReO3   -42 ± 19 kJ/mol
MnF4 + Pb = MnF2 + PbF2   -429 ± 11 kJ/mol